## Crystal structures (computed, ±1.2 kcal/mol per atom)

Ce2RhGe3
Space group Pmm2 (No. 25), 6 atoms in the conventional cell
Cell: a = 4.076 Å, b = 4.325 Å, c = 7.303 Å
Ce ×1 at 0.5000 0.5000 0.0091; neighbours 2 Rh at 3.10 Å, 10 Ge at 3.20–3.27 Å, 8 Ce at 4.08–4.34 Å
Ce ×1 at 0.5000 0.0000 0.4944; neighbours 8 Ge at 3.11–3.22 Å, 4 Rh at 3.21 Å, 8 Ce at 4.08–4.34 Å
Ge ×1 at 0.0000 0.0000 0.8350; neighbours 3 Ge at 2.47–2.51 Å, 6 Ce at 3.22–3.23 Å
Ge ×1 at 0.0000 0.0000 0.1732; neighbours 2 Rh at 2.44 Å, 1 Ge at 2.47 Å, 6 Ce at 3.11–3.20 Å
Ge ×1 at 0.0000 0.5000 0.6596; neighbours 1 Rh at 2.42 Å, 2 Ge at 2.51 Å, 6 Ce at 3.21–3.27 Å
Rh ×1 at 0.0000 0.5000 0.3287; neighbours 3 Ge at 2.42–2.44 Å, 6 Ce at 3.10–3.21 Å
Volume 128.8 Å³ per formula unit, formation energy -127 kcal/mol

CeRhGe3
Space group I4mm (No. 107), 10 atoms in the conventional cell
Cell: a = 4.367 Å, c = 9.944 Å
Ce ×2 at 0.0000 0.0000 0.4215; neighbours 12 Ge at 3.18–3.41 Å, 5 Rh at 3.38–3.47 Å, 4 Ce at 4.37 Å
Ge ×4 at 0.5000 0.0000 0.1582; neighbours 2 Rh at 2.41 Å, 2 Ge at 2.69 Å, 4 Ce at 3.21–3.41 Å
Ge ×2 at 0.5000 0.5000 0.4995; neighbours 1 Rh at 2.37 Å, 4 Ge at 2.69 Å, 4 Ce at 3.18 Å
Rh ×2 at 0.5000 0.5000 0.2614; neighbours 5 Ge at 2.37–2.41 Å, 5 Ce at 3.38–3.47 Å
Volume 94.8 Å³ per formula unit, formation energy -92 kcal/mol
Same arrangement of atoms: NdRuSi3, TbRhSi3, EuNiSi3, EuPdGe3

CeRh2SiGe
Space group I4mm (No. 107), 10 atoms in the conventional cell
Cell: a = 4.108 Å, c = 10.264 Å
Ce ×2 at 0.5000 0.5000 0.4992; neighbours 5 Ge at 3.16–3.88 Å, 5 Si at 3.19–3.81 Å, 8 Rh at 3.24–3.33 Å, 4 Ce at 4.11 Å
Si ×2 at 0.0000 0.0000 0.3706; neighbours 4 Rh at 2.37 Å, 1 Ge at 2.57 Å, 5 Ce at 3.19–3.81 Å
Ge ×2 at 0.5000 0.5000 0.1207; neighbours 4 Rh at 2.47 Å, 1 Si at 2.57 Å, 5 Ce at 3.16–3.88 Å
Rh ×4 at 0.0000 0.5000 0.2547; neighbours 2 Si at 2.37 Å, 2 Ge at 2.47 Å, 4 Rh at 2.90 Å, 4 Ce at 3.24–3.33 Å
Volume 86.6 Å³ per formula unit, formation energy -122 kcal/mol
Same arrangement of atoms: EuCo2SiGe, CeCu2SiGe, LaNi2GeP, CePd2SiGe

CeRuGe3
Space group Pm-3n (No. 223), 40 atoms in the conventional cell
Cell: a = 8.997 Å
Ce ×6 at 0.5000 0.0000 0.7500; neighbours 12 Ge at 3.08–3.19 Å, 4 Ru at 3.18 Å, 6 Ce at 4.50–5.03 Å
Ce ×2 at 0.5000 0.5000 0.5000; neighbours 12 Ge at 3.22 Å, 8 Ru at 3.90 Å, 12 Ce at 5.03 Å
Ge ×24 at 0.5000 0.3468 0.8239; neighbours 2 Ru at 2.50 Å, 3 Ge at 2.76–2.84 Å, 4 Ce at 3.08–3.22 Å
Ru ×8 at 0.7500 0.2500 0.7500; neighbours 6 Ge at 2.50 Å, 5 Ce at 3.18–3.90 Å
Volume 91.0 Å³ per formula unit, formation energy -78 kcal/mol

Ce3Ru4Ge13
Space group Pm-3n (No. 223), 40 atoms in the conventional cell
Cell: a = 9.024 Å
Ce ×6 at 0.5000 0.0000 0.2500; neighbours 4 Ru at 3.19 Å, 12 Ge at 3.19–3.21 Å, 2 Ce at 4.51 Å
Ge ×2 at 0.0000 0.0000 0.0000
Ge ×24 at 0.2976 0.8530 0.0000; neighbours 2 Ru at 2.48 Å, 1 Ge at 2.65 Å, 3 Ce at 3.19–3.21 Å
Ru ×8 at 0.2500 0.7500 0.2500; neighbours 6 Ge at 2.48 Å, 3 Ce at 3.19 Å
Volume 367.4 Å³ per formula unit, formation energy -231 kcal/mol
Same arrangement of atoms: Sm3Rh4Ge13, Lu3Ru4Ge13, Dy3Ir4Ge13, Ho3Os4Ge13

Ce4GeS3
Space group I4/mmm (No. 139), 16 atoms in the conventional cell
Cell: a = 5.846 Å, c = 11.706 Å
Ce ×4 at 0.5000 0.0000 0.0000; neighbours 4 S at 2.92 Å, 2 Ge at 2.92 Å
Ce ×4 at 0.0000 0.0000 0.2518; neighbours 5 S at 2.90–2.92 Å, 1 Ge at 2.95 Å
Ge ×2 at 0.5000 0.5000 0.5000; neighbours 6 Ce at 2.92–2.95 Å
S ×2 at 0.0000 0.0000 0.5000; neighbours 6 Ce at 2.90–2.92 Å
S ×4 at 0.0000 0.5000 0.2500; neighbours 6 Ce at 2.92 Å
Volume 200.0 Å³ per formula unit, formation energy -377 kcal/mol
Same arrangement of atoms: Na4B3Cl, Y4SiS3, In4SbTe3, LiV3O4

Ce4Ge3S12
Space group R3c (No. 161), 114 atoms in the conventional cell
Cell: a = 19.278 Å, c = 7.981 Å
Ce ×18 at 0.1022 0.4390 0.3712; neighbours 9 S at 2.84–3.70 Å
Ce ×6 at 0.6667 0.3333 0.3335; neighbours 9 S at 2.87–3.35 Å
Ge ×18 at 0.5335 0.8541 0.3207; neighbours 4 S at 2.20–2.24 Å
S ×18 at 0.4573 0.7294 0.4178; neighbours 1 Ge at 2.24 Å, 3 Ce at 2.87 Å
S ×18 at 0.4470 0.8669 0.1631; neighbours 1 Ge at 2.20 Å, 3 Ce at 2.98–3.35 Å
S ×18 at 0.5573 0.0452 0.8269; neighbours 1 Ge at 2.20 Å, 3 Ce at 2.90–3.53 Å
S ×18 at 0.6628 0.0587 0.1856; neighbours 1 Ge at 2.20 Å, 3 Ce at 2.84–3.70 Å
Volume 428.2 Å³ per formula unit, formation energy -675 kcal/mol
Same arrangement of atoms: Nd4Ge3S12, Gd4Si3S12, La4Ge3S12, Nd4Si3S12

Ce5GeSb2
Space group Pnma (No. 62), 32 atoms in the conventional cell
Cell: a = 12.319 Å, b = 9.444 Å, c = 8.112 Å
Ce ×4 at 0.2175 0.2500 0.8353; neighbours 2 Ge at 3.00–3.82 Å, 4 Sb at 3.26–3.28 Å, 12 Ce at 3.65–4.73 Å
Ce ×4 at 0.0019 0.2500 0.5268; neighbours 1 Ge at 3.17 Å, 4 Sb at 3.26 Å, 10 Ce at 3.41–4.74 Å
Ce ×4 at 0.2916 0.2500 0.3583; neighbours 1 Ge at 2.95 Å, 4 Sb at 3.28–3.32 Å, 12 Ce at 3.69–4.73 Å
Ce ×8 at 0.0611 0.0449 0.1921; neighbours 2 Ge at 2.96–3.12 Å, 3 Sb at 3.41–3.50 Å, 10 Ce at 3.41–4.43 Å
Ge ×4 at 0.4797 0.2500 0.5837; neighbours 8 Ce at 2.95–3.82 Å
Sb ×8 at 0.3249 0.0082 0.0720; neighbours 9 Ce at 3.26–3.50 Å
Volume 235.9 Å³ per formula unit, formation energy -191 kcal/mol